## Relaxed crystal structure (computed, from a machine-learned potential, ±0.7 kcal/mol per atom)

Rb2TlAgBr6
Space group Fm-3m (No. 225), 40 atoms in the conventional cell
Cell: a = 10.919 Å
Rb ×8 at 0.7500 0.2500 0.2500; neighbours 12 Br at 3.86 Å
Tl ×4 at 0.0000 0.5000 0.5000; neighbours 6 Br at 2.70 Å
Ag ×4 at 0.5000 0.0000 0.0000; neighbours 6 Br at 2.76 Å
Br ×24 at 0.7475 0.0000 0.5000; neighbours 1 Tl at 2.70 Å, 1 Ag at 2.76 Å, 4 Rb at 3.86 Å
Volume 325.4 Å³ per formula unit, formation energy -259 kcal/mol
Same arrangement of atoms: Ba2YReO6, Ba2NdPaO6, Sr2BiNbO6, Cs2HgBiI6